# Relaxed crystal structures (calculated, machine-learned potential, ±0.03 eV/atom)

Ho3TaO7
Space group C222_1 (No. 20), 44 atoms in the conventional cell
Cell: a = 7.429 Å, b = 10.433 Å, c = 7.408 Å
Ho ×4 at 0.5280 0.0000 0.0000
Ho ×8 at 0.7673 0.7677 0.7428
Ta ×4 at 0.0020 0.0000 0.0000
O ×4 at 0.5000 0.5681 0.2500
O ×4 at 0.5000 0.1384 0.7500
O ×4 at 0.5000 0.1291 0.2500
O ×8 at 0.2053 0.8768 0.4748
O ×8 at 0.1842 0.8719 0.0408
Volume 143.5 Å³ per formula unit, formation energy -3.743 eV/atom

---

HoTaO4
Space group P2/c (No. 13), 12 atoms in the conventional cell
Cell: a = 5.092 Å, b = 5.424 Å, c = 5.285 Å, β = 96.59 °
Ho ×2 at 0.5000 0.2344 0.7500
Ta ×2 at 0.0000 0.3051 0.2500
O ×4 at 0.2327 0.4375 0.0069
O ×4 at 0.7503 0.9178 0.5993
Volume 72.5 Å³ per formula unit, formation energy -3.581 eV/atom

---

HoTa3O9
Space group Pnma (No. 62), 52 atoms in the conventional cell
Cell: a = 6.380 Å, b = 7.544 Å, c = 12.407 Å
Ho ×4 at 0.0577 0.7500 0.4673
Ta ×4 at 0.0000 0.5000 0.0000
Ta ×8 at 0.1989 0.5027 0.7122
O ×8 at 0.0098 0.5483 0.8424
O ×4 at 0.0736 0.2500 0.9710
O ×8 at 0.1105 0.5379 0.3322
O ×4 at 0.1534 0.7500 0.6661
O ×4 at 0.1982 0.2500 0.6912
O ×8 at 0.2033 0.0308 0.5356
Volume 149.3 Å³ per formula unit, formation energy -3.300 eV/atom

---

HoTaO4
Space group C2/c (No. 15), 24 atoms in the conventional cell
Cell: a = 6.938 Å, b = 10.888 Å, c = 5.036 Å, β = 130.46 °
Ho ×4 at 0.0000 0.3683 0.7500
Ta ×4 at 0.5000 0.3992 0.7500
O ×8 at 0.2576 0.4691 0.2840
O ×8 at 0.6571 0.2895 0.6597
Volume 72.4 Å³ per formula unit, formation energy -3.575 eV/atom


# Relaxed crystal structure

Ho3TaO7
Space group P-1 (No. 2), 22 atoms in the conventional cell
Cell: a = 5.336 Å, b = 7.410 Å, c = 8.071 Å, α = 63.58 °, β = 89.63 °, γ = 89.59 °
Ho ×2 at 0.0159 0.7409 0.5243
Ho ×2 at 0.4927 0.8968 0.7506
Ho ×2 at 0.5382 0.3898 0.7412
Ta ×1 at 0.0000 0.5000 0.0000
Ta ×1 at 0.0000 0.0000 0.0000
O ×2 at 0.7466 0.9945 0.4779
O ×2 at 0.2443 0.5722 0.7955
O ×2 at 0.2514 0.4737 0.5083
O ×2 at 0.8623 0.2509 0.9994
O ×2 at 0.3045 0.1193 0.8619
O ×2 at 0.1953 0.9037 0.2370
O ×2 at 0.7523 0.6386 0.8041
Volume 142.9 Å³ per formula unit, formation energy -3.687 eV/atom